Relaxed crystal structures (computed, ±0.7 kcal/mol per atom)

### CaPtO6
Space group P-31c (No. 163), 16 atoms in the conventional cell
Cell: a = 6.547 Å, c = 6.883 Å
Ca ×2 at 0.3333 0.6667 0.2500; neighbours 6 O at 2.29 Å
Pt ×2 at 0.0000 0.0000 0.5000; neighbours 6 O at 1.99 Å
O ×12 at 0.2005 0.2849 0.3413; neighbours 1 O at 1.47 Å, 1 Pt at 1.99 Å, 1 Ca at 2.29 Å
Volume 127.7 Å³ per formula unit, formation energy -153 kcal/mol

---

### Cs3CuTeS9
Space group Cmce (No. 64), 112 atoms in the conventional cell
Cell: a = 20.896 Å, b = 12.983 Å, c = 11.828 Å
Cs ×16 at 0.1540 0.2960 0.6791; neighbours 12 S at 3.51–4.33 Å
Cs ×8 at 0.0000 0.4585 0.1695; neighbours 8 S at 3.42–4.43 Å
Cu ×8 at 0.9297 0.5000 0.5000; neighbours 4 S at 2.29–2.41 Å
Te ×8 at 0.0000 0.2660 0.4207; neighbours 3 S at 2.33–2.40 Å
S ×16 at 0.7904 0.3653 0.4046; neighbours 2 S at 2.06 Å, 3 Cs at 3.56–3.67 Å
S ×16 at 0.9129 0.3417 0.9531; neighbours 1 Te at 2.33 Å, 4 Cs at 3.48–3.58 Å
S ×16 at 0.8729 0.4358 0.3499; neighbours 1 S at 2.06 Å, 1 Cu at 2.29 Å, 4 Cs at 3.42–4.33 Å
S ×16 at 0.2198 0.4760 0.0838; neighbours 2 S at 2.06 Å, 3 Cs at 3.95–4.30 Å
S ×8 at 0.0000 0.6258 0.4152; neighbours 1 Te at 2.40 Å, 2 Cu at 2.41 Å, 4 Cs at 3.55–4.43 Å
Volume 401.1 Å³ per formula unit, formation energy -209 kcal/mol

---

### CoGe2O6
Space group P2_1/c (No. 14), 36 atoms in the conventional cell
Cell: a = 9.494 Å, b = 8.508 Å, c = 5.245 Å, β = 98.97 °
Co ×4 at 0.2291 0.3308 0.4685; neighbours 6 O at 1.78–1.98 Å
Ge ×4 at 0.0585 0.6566 0.2948; neighbours 4 O at 1.72–1.78 Å
Ge ×4 at 0.4804 0.6483 0.6392; neighbours 5 O at 1.74–2.00 Å
O ×4 at 0.4214 0.6970 0.9317; neighbours 2 Ge at 1.74–1.76 Å
O ×4 at 0.1372 0.7724 0.5448; neighbours 2 Ge at 1.72 Å
O ×4 at 0.3929 0.0378 0.0752; neighbours 2 Ge at 1.79–2.00 Å, 1 Co at 1.93 Å
O ×4 at 0.0886 0.0456 0.8187; neighbours 1 Ge at 1.75 Å, 1 Co at 1.78 Å
O ×4 at 0.8686 0.6630 0.2253; neighbours 1 Ge at 1.78 Å, 2 Co at 1.91–1.98 Å
O ×4 at 0.6722 0.6860 0.7936; neighbours 2 Co at 1.79–1.89 Å, 1 Ge at 1.90 Å
Volume 104.6 Å³ per formula unit, formation energy -299 kcal/mol

---

### Na10Mg3Ti5Si6S6O48
Space group P1 (No. 1), 234 atoms in the conventional cell
Cell: a = 8.745 Å, b = 15.178 Å, c = 21.606 Å, α = 90.20 °, β = 90.03 °, γ = 90.08 °
Na: neighbours 6 to 9 O at 2.19–3.05 Å
Mg: neighbours 5 to 6 O at 1.87–2.55 Å
Ti: neighbours 6 O at 1.75–2.44 Å
Si: neighbours 4 O at 1.56–1.71 Å
S: neighbours 4 O at 1.43–1.53 Å
O: neighbours 0 to 1 Si at 1.56–1.71 Å, 0 to 1 Ti at 1.75–2.44 Å, 0 to 3 Na at 2.19–3.05 Å, 0 to 1 S at 1.43–1.53 Å, 0 to 1 Mg at 1.87–2.55 Å
Volume 956.0 Å³ per formula unit, formation energy -4543 kcal/mol

---

### NaLaNb4O12
Space group P1 (No. 1), 18 atoms in the conventional cell
Cell: a = 5.482 Å, b = 5.491 Å, c = 8.867 Å, α = 107.20 °, β = 107.93 °, γ = 90.65 °
Na ×1 at 0.5031 0.4792 0.9877; neighbours 11 O at 2.47–2.96 Å
La ×1 at 0.9995 0.9846 0.9900; neighbours 12 O at 2.49–3.04 Å
Nb ×1 at 0.3657 0.8647 0.7264; neighbours 6 O at 1.80–2.26 Å
Nb ×1 at 0.8656 0.3635 0.7267; neighbours 6 O at 1.80–2.26 Å
Nb ×1 at 0.1398 0.6019 0.2474; neighbours 6 O at 1.83–2.13 Å
Nb ×1 at 0.6276 0.0950 0.2474; neighbours 6 O at 1.83–2.13 Å
O ×1 at 0.1302 0.6425 0.7690; neighbours 2 Nb at 1.96 Å, 1 La at 2.57 Å, 1 Na at 2.72 Å
O ×1 at 0.6370 0.1470 0.7806; neighbours 2 Nb at 1.97 Å, 1 Na at 2.47 Å, 1 La at 2.63 Å
O ×1 at 0.9145 0.3204 0.2340; neighbours 2 Nb at 1.92–2.04 Å, 1 La at 2.56 Å, 1 Na at 2.96 Å
O ×1 at 0.3148 0.9302 0.2457; neighbours 2 Nb at 1.92–2.04 Å, 1 La at 2.49 Å
O ×1 at 0.6422 0.6511 0.7723; neighbours 2 Nb at 1.94–2.03 Å, 1 La at 2.53 Å, 1 Na at 2.66 Å
O ×1 at 0.1254 0.1341 0.7747; neighbours 2 Nb at 1.94–2.03 Å, 1 La at 2.55 Å, 1 Na at 2.61 Å
O ×1 at 0.4113 0.4135 0.2383; neighbours 2 Nb at 1.83–2.13 Å, 1 Na at 2.55 Å, 1 La at 3.04 Å
O ×1 at 0.8257 0.8292 0.2404; neighbours 2 Nb at 1.83–2.13 Å, 1 Na at 2.60 Å, 1 La at 2.99 Å
O ×1 at 0.2503 0.7598 0.5015; neighbours 2 Nb at 1.80–2.05 Å
O ×1 at 0.7492 0.2563 0.5019; neighbours 2 Nb at 1.80–2.05 Å
O ×1 at 0.4918 0.0034 0.0078; neighbours 2 Nb at 1.93–2.26 Å, 2 La at 2.65–2.84 Å, 2 Na at 2.67–2.83 Å
O ×1 at 0.0062 0.5236 0.0080; neighbours 2 Nb at 1.93–2.26 Å, 2 La at 2.58–2.92 Å, 2 Na at 2.71–2.79 Å
Volume 241.0 Å³ per formula unit, formation energy -1236 kcal/mol

---

### MgV3P4O14
Space group P2_1/c (No. 14), 44 atoms in the conventional cell
Cell: a = 7.198 Å, b = 7.354 Å, c = 9.652 Å, β = 112.17 °
Mg ×2 at 0.5000 0.0000 0.0000; neighbours 6 O at 2.15–2.44 Å
V ×4 at 0.8190 0.1366 0.4845; neighbours 6 O at 2.08–2.24 Å
V ×2 at 0.0000 0.0000 0.0000; neighbours 6 O at 2.09–2.21 Å
P ×4 at 0.4186 0.9113 0.3015; neighbours 4 O at 1.49–1.60 Å
P ×4 at 0.1429 0.2050 0.3178; neighbours 4 O at 1.51–1.58 Å
O ×4 at 0.2053 0.3835 0.4016; neighbours 1 P at 1.52 Å, 1 Mg at 2.15 Å, 1 V at 2.21 Å
O ×4 at 0.7050 0.3862 0.3677; neighbours 1 P at 1.55 Å, 2 V at 2.15–2.19 Å, 1 Mg at 2.44 Å
O ×4 at 0.3753 0.7650 0.3961; neighbours 1 P at 1.52 Å, 1 Mg at 2.22 Å, 1 V at 2.24 Å
O ×4 at 0.3462 0.1004 0.3458; neighbours 2 P at 1.58 Å
O ×4 at 0.6322 0.5512 0.8273; neighbours 1 P at 1.49 Å, 1 V at 2.12 Å
O ×4 at 0.9620 0.7855 0.8502; neighbours 1 P at 1.51 Å, 2 V at 2.08 Å
O ×4 at 0.0288 0.4129 0.8870; neighbours 1 P at 1.51 Å, 2 V at 2.09 Å
Volume 236.6 Å³ per formula unit, formation energy -1293 kcal/mol

---

### Ba3La7Cr7Ti3O30
Space group P1 (No. 1), 50 atoms in the conventional cell
Cell: a = 5.564 Å, b = 7.786 Å, c = 14.517 Å, α = 105.39 °, β = 100.99 °, γ = 90.00 °
Ba ×1 at 0.5015 0.2471 0.9987; neighbours 12 O at 2.67–2.96 Å
Ba ×1 at 0.5006 0.7507 0.9972; neighbours 12 O at 2.65–2.95 Å
Ba ×1 at 0.0994 0.3490 0.2049; neighbours 12 O at 2.64–2.95 Å
La ×1 at 0.0974 0.8527 0.2010; neighbours 12 O at 2.47–3.08 Å
La ×1 at 0.7101 0.4500 0.4071; neighbours 12 O at 2.42–3.15 Å
La ×1 at 0.3082 0.0490 0.5972; neighbours 12 O at 2.42–3.15 Å
La ×1 at 0.8983 0.6531 0.7975; neighbours 12 O at 2.43–3.14 Å
La ×1 at 0.6976 0.9513 0.3980; neighbours 12 O at 2.43–3.14 Å
La ×1 at 0.2977 0.5517 0.6026; neighbours 12 O at 2.42–3.15 Å
La ×1 at 0.8995 0.1466 0.7944; neighbours 12 O at 2.42–3.15 Å
Ti ×1 at 0.0012 0.0003 0.0000; neighbours 6 O at 1.93–1.97 Å
Ti ×1 at 0.0006 0.4977 0.9960; neighbours 6 O at 1.90–2.01 Å
Ti ×1 at 0.6008 0.5991 0.2028; neighbours 6 O at 1.90–1.99 Å
Cr ×1 at 0.5992 0.0994 0.2027; neighbours 6 O at 1.96–2.01 Å
Cr ×1 at 0.2023 0.7021 0.4027; neighbours 6 O at 1.96–1.99 Å
Cr ×1 at 0.2023 0.2007 0.4023; neighbours 6 O at 1.97–1.99 Å
Cr ×1 at 0.8030 0.3001 0.6003; neighbours 6 O at 1.96–1.99 Å
Cr ×1 at 0.8023 0.8004 0.5992; neighbours 6 O at 1.96–1.99 Å
Cr ×1 at 0.3988 0.9000 0.7970; neighbours 6 O at 1.97–1.99 Å
Cr ×1 at 0.3981 0.3980 0.7968; neighbours 6 O at 1.96–2.00 Å
O ×1 at 0.2932 0.5744 0.1037; neighbours 2 Ti at 1.99 Å, 1 La at 2.62 Å, 3 Ba at 2.72–2.96 Å
O ×1 at 0.9761 0.7465 0.9947; neighbours 2 Ti at 1.95–1.96 Å, 2 Ba at 2.65–2.91 Å, 2 La at 2.71–2.83 Å
O ×1 at 0.8113 0.0529 0.1021; neighbours 1 Ti at 1.94 Å, 1 Cr at 2.01 Å, 1 La at 2.71 Å, 3 Ba at 2.72–2.82 Å
O ×1 at 0.8795 0.1764 0.3127; neighbours 2 Cr at 1.97 Å, 3 La at 2.50–3.01 Å, 1 Ba at 2.76 Å
O ×1 at 0.8027 0.5481 0.1019; neighbours 2 Ti at 1.97–2.01 Å, 3 Ba at 2.77–2.82 Å, 1 La at 2.77 Å
O ×1 at 0.5755 0.3581 0.2066; neighbours 1 Ti at 1.90 Å, 1 Cr at 2.01 Å, 3 Ba at 2.64–2.92 Å, 1 La at 2.76 Å
O ×1 at 0.6540 0.8529 0.2078; neighbours 1 Cr at 1.96 Å, 1 Ti at 1.98 Å, 3 La at 2.49–3.08 Å, 1 Ba at 2.90 Å
O ×1 at 0.3932 0.6873 0.2989; neighbours 1 Ti at 1.96 Å, 1 Cr at 1.98 Å, 3 La at 2.54–3.08 Å, 1 Ba at 2.95 Å
O ×1 at 0.2937 0.0293 0.1001; neighbours 1 Ti at 1.93 Å, 1 Cr at 2.00 Å, 1 La at 2.63 Å, 3 Ba at 2.68–2.89 Å
O ×1 at 0.5075 0.7890 0.4980; neighbours 2 Cr at 1.97 Å, 4 La at 2.53–3.04 Å
O ×1 at 0.3833 0.1079 0.2968; neighbours 2 Cr at 1.97 Å, 3 La at 2.47–3.10 Å, 1 Ba at 2.89 Å
O ×1 at 0.1369 0.9524 0.4051; neighbours 2 Cr at 1.97 Å, 4 La at 2.43–3.14 Å
O ×1 at 0.2752 0.4534 0.4062; neighbours 2 Cr at 1.99 Å, 3 La at 2.42–3.15 Å, 1 Ba at 2.79 Å
O ×1 at 0.0212 0.2923 0.5079; neighbours 2 Cr at 1.96 Å, 4 La at 2.46–3.08 Å
O ×1 at 0.8861 0.6362 0.3078; neighbours 1 Ti at 1.94 Å, 1 Cr at 1.99 Å, 3 La at 2.60–2.95 Å, 1 Ba at 2.75 Å
O ×1 at 0.0887 0.3925 0.7045; neighbours 2 Cr at 1.96 Å, 4 La at 2.48–3.10 Å
O ×1 at 0.0092 0.7110 0.5033; neighbours 2 Cr at 1.96 Å, 4 La at 2.50–3.06 Å
O ×1 at 0.7303 0.5497 0.5986; neighbours 2 Cr at 1.99 Å, 4 La at 2.42–3.15 Å
O ×1 at 0.8763 0.0517 0.6026; neighbours 2 Cr at 1.98 Å, 4 La at 2.42–3.15 Å
O ×1 at 0.5990 0.8862 0.6973; neighbours 2 Cr at 1.97 Å, 4 La at 2.53–2.95 Å
O ×1 at 0.5156 0.2104 0.4951; neighbours 2 Cr at 1.97 Å, 4 La at 2.47–3.08 Å
O ×1 at 0.7106 0.9677 0.8944; neighbours 1 Ti at 1.97 Å, 1 Cr at 1.99 Å, 2 La at 2.61–2.79 Å, 2 Ba at 2.70–2.91 Å
O ×1 at 0.5877 0.3102 0.6943; neighbours 2 Cr at 1.96 Å, 4 La at 2.49–3.04 Å
O ×1 at 0.3321 0.1456 0.7899; neighbours 2 Cr at 1.97 Å, 3 La at 2.42–3.15 Å, 1 Ba at 2.89 Å
O ×1 at 0.4595 0.6460 0.7913; neighbours 2 Cr at 1.99 Å, 3 La at 2.43–3.14 Å, 1 Ba at 2.85 Å
O ×1 at 0.1936 0.4646 0.8982; neighbours 1 Ti at 1.90 Å, 1 Cr at 1.99 Å, 2 La at 2.69–2.86 Å, 2 Ba at 2.70–2.88 Å
O ×1 at 0.0963 0.8116 0.7001; neighbours 2 Cr at 1.96 Å, 4 La at 2.50–3.03 Å
O ×1 at 0.1851 0.9324 0.8946; neighbours 1 Ti at 1.96 Å, 1 Cr at 1.98 Å, 2 La at 2.60–2.80 Å, 2 Ba at 2.72–2.90 Å
O ×1 at 0.0217 0.2503 0.9978; neighbours 2 Ti at 1.94–1.96 Å, 3 Ba at 2.67–2.90 Å, 1 La at 2.79 Å
O ×1 at 0.7137 0.4270 0.8930; neighbours 1 Ti at 1.93 Å, 1 Cr at 2.00 Å, 2 La at 2.61–2.81 Å, 2 Ba at 2.75–2.95 Å
Volume 594.3 Å³ per formula unit, formation energy -3742 kcal/mol

---

### BaFe2F7
Space group P2_1/c (No. 14), 40 atoms in the conventional cell
Cell: a = 5.418 Å, b = 10.896 Å, c = 9.055 Å, β = 94.85 °
Ba ×4 at 0.7765 0.6672 0.9589; neighbours 12 F at 2.62–3.08 Å
Fe ×4 at 0.8179 0.0650 0.8810; neighbours 6 F at 1.98–2.09 Å
Fe ×4 at 0.6892 0.3791 0.7618; neighbours 6 F at 1.90–1.96 Å
F ×4 at 0.8609 0.9028 0.9968; neighbours 2 Fe at 2.01–2.06 Å, 1 Ba at 2.62 Å
F ×4 at 0.3961 0.2876 0.7810; neighbours 1 Fe at 1.90 Å, 2 Ba at 2.64 Å
F ×4 at 0.9848 0.4828 0.7795; neighbours 2 Fe at 1.96–2.08 Å, 2 Ba at 2.87–3.07 Å
F ×4 at 0.5025 0.0316 0.7599; neighbours 2 Fe at 1.96–1.98 Å, 1 Ba at 2.81 Å
F ×4 at 0.8961 0.2345 0.7873; neighbours 2 Fe at 1.94–2.09 Å, 2 Ba at 2.98–3.05 Å
F ×4 at 0.7095 0.4072 0.9741; neighbours 1 Fe at 1.94 Å, 3 Ba at 2.86–2.91 Å
F ×4 at 0.6568 0.3508 0.5531; neighbours 2 Fe at 1.91–2.06 Å, 1 Ba at 3.08 Å
Volume 133.1 Å³ per formula unit, formation energy -709 kcal/mol